Relaxed crystal structures (calculated, machine-learned potential, ±0.05 eV per atom)

Sr2NbN3
Space group C2/c (No. 15), 48 atoms in the conventional cell
Cell: a = 5.985 Å, b = 11.190 Å, c = 12.509 Å, β = 92.84 °
Sr ×8 at 0.2303 0.3851 0.9231; neighbours 7 N at 2.59–3.37 Å
Sr ×8 at 0.7622 0.2976 0.1442; neighbours 6 N at 2.60–2.99 Å
Nb ×8 at 0.7318 0.4995 0.3367; neighbours 4 N at 1.89–2.01 Å
N ×4 at 0.0000 0.4988 0.2500; neighbours 2 Nb at 1.98 Å, 4 Sr at 2.82–2.94 Å
N ×4 at 0.0000 0.0929 0.2500; neighbours 2 Nb at 2.01 Å, 4 Sr at 2.77–2.97 Å
N ×8 at 0.3341 0.3378 0.1262; neighbours 1 Nb at 1.91 Å, 4 Sr at 2.59–2.99 Å
N ×8 at 0.2900 0.0926 0.4606; neighbours 1 Nb at 1.89 Å, 5 Sr at 2.62–3.37 Å
Volume 104.6 Å³ per formula unit, formation energy -6.86 eV per formula unit

---

Sr3Nb3N5
Space group P-1 (No. 2), 22 atoms in the conventional cell
Cell: a = 6.102 Å, b = 7.924 Å, c = 8.136 Å, α = 106.78 °, β = 102.37 °, γ = 102.86 °
Sr ×2 at 0.7471 0.4321 0.5750; neighbours 6 N at 2.52–3.11 Å
Sr ×2 at 0.6429 0.8246 0.8779; neighbours 6 N at 2.66–2.86 Å
Sr ×2 at 0.6913 0.6625 0.2258; neighbours 6 N at 2.56–2.96 Å
Nb ×2 at 0.8998 0.3165 0.9976; neighbours 4 N at 2.02–2.13 Å, 1 Nb at 2.88 Å
Nb ×2 at 0.7254 0.0025 0.5890; neighbours 4 N at 2.02–2.13 Å, 2 Nb at 2.79 Å
Nb ×2 at 0.1016 0.8754 0.7027; neighbours 4 N at 2.05–2.15 Å, 1 Nb at 2.79 Å
N ×2 at 0.9947 0.1021 0.8370; neighbours 3 Nb at 2.10–2.13 Å, 3 Sr at 2.61–2.86 Å
N ×2 at 0.7335 0.7429 0.5609; neighbours 2 Nb at 2.02–2.15 Å, 4 Sr at 2.52–2.77 Å
N ×2 at 0.7657 0.5113 0.9080; neighbours 2 Nb at 2.03–2.13 Å, 4 Sr at 2.57–2.81 Å
N ×2 at 0.4193 0.9833 0.6681; neighbours 3 Nb at 2.05–2.13 Å, 3 Sr at 2.71–3.11 Å
N ×2 at 0.1768 0.6550 0.7681; neighbours 2 Nb at 2.02–2.08 Å, 4 Sr at 2.65–2.84 Å
Volume 175.2 Å³ per formula unit, formation energy -9.50 eV per formula unit

---

TaNbN2
Space group R-3m (No. 166), 12 atoms in the conventional cell
Cell: a = 3.107 Å, c = 15.168 Å
Ta ×3 at 0.0000 0.0000 0.0000; neighbours 6 N at 2.17 Å
Nb ×3 at 0.6667 0.3333 0.8333; neighbours 6 N at 2.22 Å
N ×6 at 0.0000 0.0000 0.7472; neighbours 3 Ta at 2.17 Å, 3 Nb at 2.22 Å
Volume 42.3 Å³ per formula unit, formation energy -4.02 eV per formula unit
Same arrangement of atoms: LiSnS2, SrMgO2, In2AsTe, NaBiTe2

---

Relaxed crystal structures (±0.07 eV/atom)

Nb4Te3N2
Space group Pnma (No. 62), 36 atoms in the conventional cell
Cell: a = 5.760 Å, b = 10.459 Å, c = 12.050 Å
Nb ×4; neighbours 2 N at 2.13 Å, 4 Te at 2.89–2.91 Å
Nb ×4; neighbours 2 N at 2.13 Å, 3 Te at 2.83–2.86 Å
Nb ×8; neighbours 2 N at 2.05–2.06 Å, 3 Te at 2.73–2.84 Å
Te ×4; neighbours 3 Nb at 2.76–2.86 Å
Te ×8; neighbours 5 Nb at 2.73–2.91 Å, 2 Te at 3.28 Å
N ×8; neighbours 4 Nb at 2.05–2.13 Å
Volume 181.5 Å³ per formula unit, formation energy -0.537 eV/atom

TiNbN2
Space group R-3m (No. 166), 12 atoms in the conventional cell
Cell: a = 3.032 Å, c = 15.070 Å
Ti ×3; neighbours 6 N at 2.11 Å
Nb ×3; neighbours 6 N at 2.20 Å
N ×6; neighbours 3 Ti at 2.11 Å, 3 Nb at 2.20 Å
Volume 40.0 Å³ per formula unit, formation energy -1.438 eV/atom

TiNbN2
Space group P4/mmm (No. 123), 4 atoms in the conventional cell
Cell: a = 3.055 Å, c = 4.310 Å
Ti ×1; neighbours 6 N at 2.15 Å
Nb ×1; neighbours 6 N at 2.15 Å
N ×1; neighbours 2 Ti at 2.15 Å, 4 Nb at 2.16 Å
N ×1; neighbours 2 Nb at 2.15 Å, 4 Ti at 2.16 Å
Volume 40.2 Å³ per formula unit, formation energy -1.416 eV/atom

TiNbN2
Space group I4_1/amd (No. 141), 16 atoms in the conventional cell
Cell: a = 4.317 Å, c = 8.614 Å
Ti ×4; neighbours 6 N at 2.11–2.16 Å
Nb ×4; neighbours 6 N at 2.16–2.20 Å
N ×8; neighbours 3 Ti at 2.11–2.16 Å, 3 Nb at 2.16–2.20 Å
Volume 40.1 Å³ per formula unit, formation energy -1.428 eV/atom

NbUN2
Space group Pnma (No. 62), 16 atoms in the conventional cell
Cell: a = 5.670 Å, b = 3.241 Å, c = 10.911 Å
U ×4; neighbours 7 N at 2.35–2.49 Å
Nb ×4; neighbours 5 N at 2.17–2.22 Å, 2 Nb at 2.82 Å
N ×4; neighbours 2 Nb at 2.17–2.19 Å, 4 U at 2.40–2.49 Å
N ×4; neighbours 3 Nb at 2.21 Å, 3 U at 2.35–2.45 Å
Volume 50.1 Å³ per formula unit, formation energy -1.447 eV/atom

NbVN2
Space group R-3m (No. 166), 12 atoms in the conventional cell
Cell: a = 3.026 Å, c = 14.700 Å
Nb ×3; neighbours 6 N at 2.17 Å
V ×3; neighbours 6 N at 2.09 Å
N ×6; neighbours 3 V at 2.09 Å, 3 Nb at 2.17 Å
Volume 38.9 Å³ per formula unit, formation energy -1.040 eV/atom